Relaxed crystal structure (calculated, ±5 kJ/mol per atom)

Cu2H4CO5
Space group P2_1 (No. 4), 24 atoms in the conventional cell
Cell: a = 5.564 Å, b = 6.019 Å, c = 6.871 Å, β = 106.51 °
Cu ×2 at 0.4984 0.0358 0.0037; neighbours 6 O at 1.93–2.41 Å
Cu ×2 at 0.0022 0.7860 0.0005; neighbours 6 O at 1.96–2.46 Å
H ×2 at 0.9280 0.7841 0.5431; neighbours 1 C at 1.10 Å
H ×2 at 0.3632 0.7950 0.7083; neighbours 1 O at 0.96 Å
H ×2 at 0.6854 0.0466 0.7323; neighbours 1 O at 0.98 Å
H ×2 at 0.2797 0.0499 0.2746; neighbours 1 O at 0.99 Å
C ×2 at 0.7632 0.7251 0.4230; neighbours 1 H at 1.10 Å, 2 O at 1.26 Å
O ×2 at 0.7517 0.7764 0.2434; neighbours 1 C at 1.26 Å, 3 Cu at 2.36–2.46 Å
O ×2 at 0.3350 0.7858 0.8403; neighbours 1 H at 0.96 Å, 3 Cu at 1.93–2.41 Å
O ×2 at 0.6052 0.6103 0.4784; neighbours 1 C at 1.26 Å
O ×2 at 0.7795 0.0348 0.8754; neighbours 1 H at 0.98 Å, 3 Cu at 1.97–2.00 Å
O ×2 at 0.2156 0.0376 0.1252; neighbours 1 H at 0.99 Å, 3 Cu at 1.96–1.98 Å
Volume 110.3 Å³ per formula unit, formation energy -1132 kJ/mol